## Relaxed crystal structures (calculated, from a machine-learned potential, ±0.04 eV/atom)

### ScUS2
Space group P4/mmm (No. 123), 4 atoms in the conventional cell
Cell: a = 3.792 Å, c = 5.352 Å
Sc ×1 at 0.0000 0.0000 0.5000; neighbours 6 S at 2.68 Å
U ×1 at 0.5000 0.5000 0.0000; neighbours 6 S at 2.68 Å
S ×1 at 0.5000 0.5000 0.5000; neighbours 2 U at 2.68 Å, 4 Sc at 2.68 Å
S ×1 at 0.0000 0.0000 0.0000; neighbours 2 Sc at 2.68 Å, 4 U at 2.68 Å
Volume 77.0 Å³ per formula unit, formation energy -1.872 eV/atom
Same arrangement of atoms: LiDySe2, LiSmS2, LiYSe2, CuGaTe2

### ScU3S6
Space group Pnnm (No. 58), 40 atoms in the conventional cell
Cell: a = 13.506 Å, b = 16.386 Å, c = 3.811 Å
Sc ×2 at 0.5000 0.5000 0.0000; neighbours 6 S at 2.44–2.60 Å
Sc ×2 at 0.5000 0.0000 0.0000; neighbours 6 S at 2.55–2.58 Å
U ×4 at 0.0499 0.7836 0.0000; neighbours 8 S at 2.81–2.96 Å
U ×4 at 0.7479 0.3999 0.0000; neighbours 8 S at 2.80–3.09 Å
U ×4 at 0.1809 0.3495 0.0000; neighbours 7 S at 2.71–2.87 Å
S ×4 at 0.0904 0.0776 0.0000; neighbours 2 Sc at 2.60 Å, 3 U at 2.88–2.96 Å
S ×4 at 0.3746 0.3930 0.0000; neighbours 1 Sc at 2.44 Å, 3 U at 2.71–2.81 Å
S ×4 at 0.3980 0.7449 0.0000; neighbours 5 U at 2.78–3.08 Å
S ×4 at 0.3134 0.9778 0.0000; neighbours 1 Sc at 2.55 Å, 4 U at 2.84–2.90 Å
S ×4 at 0.0238 0.6046 0.0000; neighbours 2 Sc at 2.58 Å, 3 U at 2.86–3.09 Å
S ×4 at 0.3144 0.2128 0.0000; neighbours 5 U at 2.80–2.89 Å
Volume 210.9 Å³ per formula unit, formation energy -2.008 eV/atom

### ScUS2
Space group I4_1/amd (No. 141), 16 atoms in the conventional cell, origin choice 2
Cell: a = 5.372 Å, c = 10.652 Å
Sc ×4 at 0.5000 0.7500 0.3750; neighbours 6 S at 2.58–2.69 Å
U ×4 at 0.5000 0.7500 0.8750; neighbours 6 S at 2.69–2.75 Å
S ×8 at 0.0000 0.7500 0.3669; neighbours 3 Sc at 2.58–2.69 Å, 3 U at 2.69–2.75 Å
Volume 76.8 Å³ per formula unit, formation energy -1.883 eV/atom
Same arrangement of atoms: Ta2CN, AgBiSe2, LiPrS2, CePrO2